Lowest-energy products of mixtures of solids, 0 K (computed, from a machine-learned potential)

BeSe + Cu: no products of lower energy found

Lu2Se3 + 6 Na -> 2 Lu + 3 Na2Se
Formation energies (kcal/mol): Lu2Se3 −244.4; Na 0.0; Lu 0.0; Na2Se −87.7.
ΔE = 2×(0.0) + 3×(−87.7) − 1×(−244.4) − 6×(0.0) ≈ −19 ± 10 kcal/mol